## Relaxed crystal structures (calculated, machine-learned potential, ±5 kJ/mol per atom)

Nb6Co16Ge7
Space group Fm-3m (No. 225), 116 atoms in the conventional cell
Cell: a = 11.337 Å
Nb ×24 at 0.7982 0.5000 0.5000; neighbours 8 Co at 2.70–2.79 Å, 5 Ge at 2.89–3.38 Å, 4 Nb at 3.24 Å
Co ×32 at 0.3810 0.3810 0.6190; neighbours 4 Ge at 2.34–2.50 Å, 6 Co at 2.55–2.70 Å, 3 Nb at 2.79 Å
Co ×32 at 0.8338 0.1662 0.8338; neighbours 3 Ge at 2.31 Å, 6 Co at 2.55–2.69 Å, 3 Nb at 2.70 Å
Ge ×24 at 0.7500 0.0000 0.2500; neighbours 8 Co at 2.31–2.50 Å, 4 Nb at 2.89 Å
Ge ×4 at 0.5000 0.5000 0.5000; neighbours 8 Co at 2.34 Å, 6 Nb at 3.38 Å
Volume 364.3 Å³ per formula unit, formation energy -965 kJ/mol

---

MgCr3S6O24
Space group P1 (No. 1), 34 atoms in the conventional cell
Cell: a = 8.208 Å, b = 8.237 Å, c = 8.294 Å, α = 61.62 °, β = 61.31 °, γ = 61.44 °
Mg ×1 at 0.0135 0.0053 0.9903; neighbours 6 O at 2.10–2.22 Å
Cr ×1 at 0.8545 0.8513 0.8495; neighbours 6 O at 1.92–2.05 Å
Cr ×1 at 0.3746 0.3634 0.3666; neighbours 6 O at 1.94–2.00 Å
Cr ×1 at 0.1429 0.1584 0.1552; neighbours 6 O at 1.76–2.02 Å
S ×1 at 0.2334 0.9852 0.5388; neighbours 4 O at 1.41–1.53 Å
S ×1 at 0.9710 0.5497 0.2419; neighbours 4 O at 1.40–1.55 Å
S ×1 at 0.5414 0.2338 0.9844; neighbours 4 O at 1.41–1.52 Å
S ×1 at 0.4403 0.7488 0.0452; neighbours 4 O at 1.42–1.54 Å
S ×1 at 0.0483 0.4369 0.7461; neighbours 4 O at 1.42–1.54 Å
S ×1 at 0.7519 0.0377 0.4389; neighbours 4 O at 1.41–1.56 Å
O ×1 at 0.7043 0.9061 0.4182; neighbours 1 S at 1.41 Å
O ×1 at 0.4271 0.7041 0.9073; neighbours 1 S at 1.42 Å
O ×1 at 0.0894 0.9361 0.7442; neighbours 1 S at 1.53 Å, 1 Cr at 2.02 Å, 1 Mg at 2.10 Å
O ×1 at 0.9098 0.4200 0.7038; neighbours 1 S at 1.42 Å
O ×1 at 0.1020 0.1051 0.4161; neighbours 1 S at 1.50 Å, 1 Cr at 1.88 Å
O ×1 at 0.3757 0.8168 0.4910; neighbours 1 S at 1.41 Å
O ×1 at 0.7980 0.5208 0.3916; neighbours 1 S at 1.40 Å
O ×1 at 0.9399 0.7448 0.0861; neighbours 1 S at 1.51 Å, 1 Cr at 2.05 Å, 1 Mg at 2.18 Å
O ×1 at 0.4921 0.3811 0.8203; neighbours 1 S at 1.41 Å
O ×1 at 0.2431 0.9020 0.1104; neighbours 1 S at 1.54 Å, 1 Cr at 2.02 Å, 1 Mg at 2.18 Å
O ×1 at 0.5942 0.8351 0.9679; neighbours 1 S at 1.47 Å, 1 Cr at 1.92 Å
O ×1 at 0.9701 0.5929 0.8280; neighbours 1 S at 1.47 Å, 1 Cr at 1.93 Å
O ×1 at 0.0552 0.4092 0.1256; neighbours 1 S at 1.55 Å, 1 Cr at 1.76 Å
O ×1 at 0.4029 0.1150 0.1040; neighbours 1 S at 1.51 Å, 1 Cr at 1.85 Å
O ×1 at 0.7440 0.0865 0.9340; neighbours 1 S at 1.52 Å, 1 Cr at 2.02 Å, 1 Mg at 2.20 Å
O ×1 at 0.4684 0.5869 0.2231; neighbours 1 S at 1.47 Å, 1 Cr at 1.95 Å
O ×1 at 0.1148 0.2413 0.8991; neighbours 1 S at 1.54 Å, 1 Cr at 1.99 Å, 1 Mg at 2.14 Å
O ×1 at 0.2286 0.4636 0.5836; neighbours 1 S at 1.47 Å, 1 Cr at 1.94 Å
O ×1 at 0.5961 0.2219 0.4629; neighbours 1 S at 1.47 Å, 1 Cr at 1.95 Å
O ×1 at 0.8377 0.9530 0.5914; neighbours 1 S at 1.46 Å, 1 Cr at 1.94 Å
O ×1 at 0.1336 0.5235 0.2884; neighbours 1 S at 1.46 Å, 1 Cr at 2.00 Å
O ×1 at 0.9092 0.1028 0.2406; neighbours 1 S at 1.56 Å, 1 Cr at 1.90 Å, 1 Mg at 2.22 Å
O ×1 at 0.5440 0.2936 0.1244; neighbours 1 S at 1.47 Å, 1 Cr at 1.99 Å
O ×1 at 0.3027 0.1222 0.5359; neighbours 1 S at 1.47 Å, 1 Cr at 1.98 Å
Volume 409.5 Å³ per formula unit, formation energy -5539 kJ/mol

---

Ba2ZrO3F2
Space group Imm2 (No. 44), 16 atoms in the conventional cell
Cell: a = 4.085 Å, b = 4.096 Å, c = 15.833 Å
Ba ×2 at 0.0000 0.0000 0.3668; neighbours 6 F at 2.69–2.89 Å, 4 O at 2.77–2.84 Å
Ba ×2 at 0.5000 0.5000 0.1502; neighbours 3 F at 2.65–3.38 Å, 8 O at 2.91–3.32 Å
Zr ×2 at 0.0000 0.0000 0.0071; neighbours 5 O at 1.95–2.07 Å, 1 F at 2.27 Å
O ×2 at 0.5000 0.0000 0.4913; neighbours 2 Zr at 2.06 Å, 4 Ba at 2.84–3.24 Å
O ×2 at 0.0000 0.5000 0.4849; neighbours 2 Zr at 2.07 Å, 4 Ba at 2.77–3.32 Å
O ×2 at 0.0000 0.0000 0.1302; neighbours 1 Zr at 1.95 Å, 4 Ba at 2.91 Å
F ×2 at 0.5000 0.0000 0.2559; neighbours 4 Ba at 2.65–2.69 Å
F ×2 at 0.5000 0.5000 0.3634; neighbours 1 Zr at 2.27 Å, 5 Ba at 2.89–3.38 Å
Volume 132.5 Å³ per formula unit, formation energy -2866 kJ/mol